## Crystal structure (calculated, from a machine-learned potential, ±3 kJ/mol per atom)

### Fe3O4F2
Space group C2/m (No. 12), 36 atoms in the conventional cell
Cell: a = 8.975 Å, b = 6.320 Å, c = 7.332 Å, β = 115.68 °
Fe ×4 at 0.6640 0.5000 0.1683; neighbours 4 O at 1.83–1.88 Å, 2 F at 2.09–2.10 Å
Fe ×2 at 0.0000 0.5000 0.0000; neighbours 4 O at 1.93–1.97 Å, 2 F at 1.99 Å
Fe ×4 at 0.6919 0.5000 0.6578; neighbours 3 O at 1.85–1.94 Å, 3 F at 1.96–2.10 Å
Fe ×2 at 0.0000 0.5000 0.5000; neighbours 6 O at 2.00 Å
O ×4 at 0.0000 0.8125 0.0000; neighbours 3 Fe at 1.88–1.97 Å
O ×8 at 0.1838 0.3058 0.6741; neighbours 3 Fe at 1.83–2.01 Å
O ×4 at 0.0876 0.5000 0.2906; neighbours 3 Fe at 1.85–2.00 Å
F ×4 at 0.4499 0.5000 0.6340; neighbours 3 Fe at 1.96–2.10 Å
F ×4 at 0.7658 0.5000 0.9607; neighbours 3 Fe at 1.99–2.09 Å
Volume 93.7 Å³ per formula unit, formation energy -1542 kJ/mol

---

## Crystal structure (±0.03 eV per atom)

### Fe3O2F2
Space group P222_1 (No. 17), 14 atoms in the conventional cell
Cell: a = 3.136 Å, b = 8.432 Å, c = 6.255 Å
Fe ×2 at 0.0000 0.6768 0.7500; neighbours 2 O at 1.93 Å, 2 F at 2.07 Å
Fe ×2 at 0.5000 0.7301 0.2500; neighbours 4 O at 2.04–2.18 Å, 2 F at 2.08–2.37 Å
Fe ×2 at 0.9994 0.0000 0.0000; neighbours 2 O at 1.95 Å, 4 F at 2.22 Å
O ×4 at 0.0305 0.7701 0.4693; neighbours 4 Fe at 1.93–2.18 Å
F ×2 at 0.5000 0.5170 0.7500; neighbours 3 Fe at 2.07–2.08 Å
F ×2 at 0.5000 0.9886 0.7500; neighbours 5 Fe at 2.22–2.37 Å
Volume 82.7 Å³ per formula unit, formation energy -12.37 eV per formula unit